Crystal structures (calculated, machine-learned potential, ±1.5 kcal/mol per atom)

Tm3Hg
Space group Pm-3m (No. 221), 4 atoms in the conventional cell
Cell: a = 4.682 Å
Tm ×3 at 0.5000 0.0000 0.0000; neighbours 14 Tm at 3.31–4.68 Å, 4 Hg at 3.31 Å
Hg ×1 at 0.5000 0.5000 0.5000; neighbours 12 Tm at 3.31 Å
Volume 102.6 Å³ per formula unit, formation energy -23 kcal/mol

TmHg3
Space group P6_3/mmc (No. 194), 8 atoms in the conventional cell
Cell: a = 6.448 Å, c = 4.865 Å
Tm ×2 at 0.3333 0.6667 0.7500; neighbours 12 Hg at 3.07–3.22 Å, 6 Tm at 4.45 Å
Hg ×6 at 0.1655 0.3309 0.2500; neighbours 8 Hg at 3.05–3.25 Å, 4 Tm at 3.07–3.22 Å
Volume 87.6 Å³ per formula unit, formation energy -45 kcal/mol

TmHg
Space group Pm-3m (No. 221), 2 atoms in the conventional cell
Cell: a = 3.618 Å
Tm ×1 at 0.0000 0.0000 0.0000; neighbours 8 Hg at 3.13 Å, 6 Tm at 3.62 Å
Hg ×1 at 0.5000 0.5000 0.5000; neighbours 8 Tm at 3.13 Å
Volume 47.4 Å³ per formula unit, formation energy -30 kcal/mol

YTmHg2
Space group Fm-3m (No. 225), 16 atoms in the conventional cell
Cell: a = 7.285 Å
Y ×4 at 0.5000 0.5000 0.5000; neighbours 8 Hg at 3.15 Å, 6 Tm at 3.64 Å
Tm ×4 at 0.5000 0.0000 0.5000; neighbours 8 Hg at 3.15 Å, 6 Y at 3.64 Å
Hg ×8 at 0.2500 0.7500 0.2500; neighbours 4 Tm at 3.15 Å, 4 Y at 3.15 Å
Volume 96.7 Å³ per formula unit, formation energy -60 kcal/mol

Tm2ZnHg
Space group Fm-3m (No. 225), 16 atoms in the conventional cell
Cell: a = 7.128 Å
Tm ×8 at 0.7500 0.7500 0.2500; neighbours 4 Zn at 3.09 Å, 4 Hg at 3.09 Å, 6 Tm at 3.56 Å
Zn ×4 at 0.0000 0.0000 0.0000; neighbours 8 Tm at 3.09 Å
Hg ×4 at 0.5000 0.5000 0.5000; neighbours 8 Tm at 3.09 Å
Volume 90.5 Å³ per formula unit, formation energy -46 kcal/mol

U3Hg
Space group I4/mmm (No. 139), 8 atoms in the conventional cell
Cell: a = 4.483 Å, c = 8.922 Å
U ×4 at 0.0000 0.5000 0.2500; neighbours 14 U at 3.16–4.48 Å, 4 Hg at 3.16 Å
U ×2 at 0.5000 0.5000 0.0000; neighbours 12 U at 3.16–4.48 Å, 4 Hg at 3.17 Å
Hg ×2 at 0.5000 0.5000 0.5000; neighbours 12 U at 3.16 Å
Volume 89.7 Å³ per formula unit, formation energy 15 kcal/mol

UHg3
Space group Cmcm (No. 63), 16 atoms in the conventional cell
Cell: a = 6.771 Å, b = 11.279 Å, c = 4.889 Å
U ×4 at 0.0000 0.8487 0.2500; neighbours 12 Hg at 3.14–3.39 Å, 8 U at 4.20–4.89 Å
Hg ×8 at 0.2720 0.0872 0.2500; neighbours 6 Hg at 3.04–3.28 Å, 4 U at 3.14–3.33 Å
Hg ×4 at 0.0000 0.3283 0.2500; neighbours 6 Hg at 3.04–3.28 Å, 4 U at 3.16–3.39 Å
Volume 93.3 Å³ per formula unit, formation energy -13 kcal/mol

UHg3
Space group P-6m2 (No. 187), 4 atoms in the conventional cell
Cell: a = 3.121 Å, c = 10.378 Å
U ×1 at 0.3333 0.6667 0.0000; neighbours 6 U at 3.12 Å, 6 Hg at 3.24 Å
Hg ×1 at 0.3333 0.6667 0.5000; neighbours 12 Hg at 3.08–3.12 Å
Hg ×2 at 0.0000 0.0000 0.2591; neighbours 9 Hg at 3.08–3.12 Å, 3 U at 3.24 Å
Volume 87.5 Å³ per formula unit, formation energy -3 kcal/mol

Crystal structure (±0.05 eV/atom)

YbYHg2
Space group Fm-3m (No. 225), 16 atoms in the conventional cell
Cell: a = 7.356 Å
Yb ×4 at 0.5000 0.5000 0.5000; neighbours 8 Hg at 3.19 Å, 6 Y at 3.68 Å
Y ×4 at 0.0000 0.0000 0.0000; neighbours 8 Hg at 3.19 Å, 6 Yb at 3.68 Å
Hg ×8 at 0.2500 0.2500 0.7500; neighbours 4 Yb at 3.19 Å, 4 Y at 3.19 Å
Volume 99.5 Å³ per formula unit, formation energy -0.647 eV/atom